Relaxed crystal structure (computed, machine-learned potential, ±0.03 eV/atom)

### Li9Co5Mn2O16
Space group C2/m (No. 12), 64 atoms in the conventional cell
Cell: a = 4.928 Å, b = 2.803 Å, c = 38.130 Å, β = 91.87 °
Li ×4 at 0.1785 0.0000 0.5636
Li ×4 at 0.4194 0.0000 0.3030
Li ×4 at 0.0510 0.0000 0.1817
Li ×4 at 0.1835 0.5000 0.0606
Li ×2 at 0.5000 0.0000 0.5000
Mn ×4 at 0.3739 0.5000 0.6330
Co ×4 at 0.2347 0.5000 0.2423
Co ×4 at 0.3671 0.0000 0.1211
Co ×2 at 0.0000 0.0000 0.0000
O ×4 at 0.0073 0.5000 0.6048
O ×4 at 0.1601 0.0000 0.4652
O ×4 at 0.2557 0.5000 0.3369
O ×4 at 0.3958 0.0000 0.2158
O ×4 at 0.0282 0.0000 0.0946
O ×4 at 0.1611 0.5000 0.9735
O ×4 at 0.2939 0.0000 0.8524
O ×4 at 0.4264 0.5000 0.7312
Volume 263.3 Å³ per formula unit, formation energy −1.784 eV/atom

---

Relaxed crystal structure (±3 kJ/mol per atom)

Li9Co5Mn2O16
Space group P2/m (No. 10), 32 atoms in the conventional cell
Cell: a = 4.876 Å, b = 2.822 Å, c = 18.874 Å, β = 94.36 °
Li ×2 at 0.6087 0.5000 0.8935; neighbours 6 O at 1.88–2.40 Å
Li ×2 at 0.1285 0.5000 0.3787; neighbours 6 O at 2.05–2.11 Å
Li ×2 at 0.1260 0.0000 0.8854; neighbours 6 O at 1.89–2.28 Å
Li ×2 at 0.6329 0.0000 0.3777; neighbours 6 O at 2.07–2.09 Å
Li ×1 at 0.5000 0.0000 0.0000; neighbours 6 O at 1.97–2.04 Å
Mn ×2 at 0.7403 0.0000 0.7491; neighbours 6 O at 1.89–1.96 Å
Co ×1 at 0.0000 0.0000 0.5000; neighbours 6 O at 1.92 Å
Co ×2 at 0.2410 0.5000 0.7481; neighbours 6 O at 1.91–1.94 Å
Co ×1 at 0.0000 0.5000 0.0000; neighbours 6 O at 1.84–1.92 Å
Co ×1 at 0.5000 0.5000 0.5000; neighbours 6 O at 1.92 Å
O ×2 at 0.9244 0.5000 0.8021; neighbours 2 Mn at 1.91 Å, 1 Co at 1.91 Å, 3 Li at 2.28–2.40 Å
O ×2 at 0.7171 0.5000 0.0588; neighbours 1 Co at 1.84 Å, 5 Li at 1.88–2.04 Å
O ×2 at 0.4435 0.5000 0.3085; neighbours 1 Co at 1.94 Å, 2 Mn at 1.96 Å, 3 Li at 2.09 Å
O ×2 at 0.1823 0.5000 0.5540; neighbours 3 Co at 1.92 Å, 3 Li at 2.05–2.07 Å
O ×2 at 0.4234 0.0000 0.8012; neighbours 1 Mn at 1.89 Å, 2 Co at 1.91 Å, 3 Li at 2.23–2.37 Å
O ×2 at 0.1737 0.0000 0.0557; neighbours 4 Li at 1.90–1.97 Å, 2 Co at 1.92 Å
O ×2 at 0.9435 0.0000 0.3072; neighbours 2 Co at 1.94 Å, 1 Mn at 1.94 Å, 3 Li at 2.09–2.11 Å
O ×2 at 0.6824 0.0000 0.5540; neighbours 3 Co at 1.92 Å, 3 Li at 2.07 Å
Volume 259.0 Å³ per formula unit, formation energy -5654 kJ/mol